Crystal structures (computed, ±0.05 eV per atom)

### Tb4Cu7Sn11
Space group P4mm (No. 99), 22 atoms in the conventional cell
Cell: a = 4.361 Å, c = 24.761 Å
Tb ×1 at 0.0000 0.0000 0.9944; neighbours 4 Cu at 3.10 Å, 9 Sn at 3.16–3.54 Å, 4 Tb at 4.36 Å
Tb ×1 at 0.5000 0.5000 0.5008; neighbours 5 Cu at 3.11–3.27 Å, 8 Sn at 3.18 Å, 4 Tb at 4.36 Å
Tb ×1 at 0.5000 0.5000 0.1845; neighbours 9 Sn at 3.30–4.01 Å, 8 Cu at 3.33 Å, 4 Tb at 4.36 Å
Tb ×1 at 0.0000 0.0000 0.6793; neighbours 12 Cu at 3.10–3.29 Å, 5 Sn at 3.39–3.64 Å, 4 Tb at 4.36 Å
Cu ×1 at 0.0000 0.0000 0.2362; neighbours 5 Sn at 2.45–2.58 Å, 4 Tb at 3.34 Å
Cu ×1 at 0.5000 0.5000 0.7262; neighbours 1 Cu at 2.32 Å, 4 Sn at 2.61 Å, 4 Tb at 3.29 Å
Cu ×1 at 0.5000 0.5000 0.6327; neighbours 5 Cu at 2.32–2.42 Å, 5 Tb at 3.27–3.29 Å
Cu ×2 at 0.5000 0.0000 0.0831; neighbours 4 Sn at 2.56–2.65 Å, 4 Cu at 3.08 Å, 4 Tb at 3.10–3.33 Å
Cu ×2 at 0.0000 0.5000 0.5903; neighbours 6 Cu at 2.42–3.08 Å, 2 Sn at 2.61 Å, 4 Tb at 3.10 Å
Sn ×2 at 0.5000 0.0000 0.2918; neighbours 2 Cu at 2.58 Å, 5 Sn at 2.85–3.08 Å, 2 Tb at 3.44 Å
Sn ×2 at 0.0000 0.5000 0.7840; neighbours 2 Cu at 2.61 Å, 5 Sn at 2.86–3.08 Å, 2 Tb at 3.39 Å
Sn ×1 at 0.5000 0.5000 0.0226; neighbours 4 Cu at 2.65 Å, 5 Tb at 3.16–4.01 Å
Sn ×1 at 0.0000 0.0000 0.5325; neighbours 4 Cu at 2.61 Å, 5 Tb at 3.18–3.64 Å
Sn ×2 at 0.5000 0.0000 0.4069; neighbours 5 Sn at 2.85–3.08 Å, 2 Tb at 3.19 Å
Sn ×2 at 0.0000 0.5000 0.8996; neighbours 5 Sn at 2.86–3.08 Å, 2 Tb at 3.20 Å
Sn ×1 at 0.0000 0.0000 0.1372; neighbours 5 Cu at 2.45–2.56 Å, 5 Tb at 3.30–3.54 Å
Volume 470.8 Å³ per formula unit, formation energy -8.10 eV per formula unit
Same arrangement of atoms: Dy4Cu7Sn11

### Ca2CuTa2O8
Space group P-1 (No. 2), 26 atoms in the conventional cell
Cell: a = 5.331 Å, b = 6.828 Å, c = 9.938 Å, α = 70.78 °, β = 87.33 °, γ = 89.89 °
Ca ×2 at 0.2445 0.5662 0.5755; neighbours 7 O at 2.28–3.10 Å
Ca ×2 at 0.2487 0.1314 0.3928; neighbours 9 O at 2.26–3.07 Å
Ta ×2 at 0.2687 0.7316 0.2331; neighbours 6 O at 1.82–2.26 Å
Ta ×2 at 0.2317 0.0026 0.7510; neighbours 6 O at 1.85–2.18 Å
Cu ×2 at 0.2488 0.2439 0.0107; neighbours 4 O at 1.88–2.01 Å
O ×2 at 0.9405 0.8033 0.1462; neighbours 2 Ta at 1.98–2.11 Å, 1 Cu at 2.01 Å
O ×2 at 0.5657 0.9665 0.8379; neighbours 2 Ta at 1.99–2.13 Å, 1 Cu at 2.00 Å, 1 Ca at 2.73 Å
O ×2 at 0.4662 0.6455 0.1091; neighbours 1 Ta at 1.82 Å, 1 Cu at 1.88 Å
O ×2 at 0.0253 0.7836 0.8582; neighbours 1 Ta at 1.85 Å, 1 Cu at 1.88 Å, 1 Ca at 2.84 Å
O ×2 at 0.5338 0.7324 0.3725; neighbours 2 Ta at 2.03–2.18 Å, 3 Ca at 2.28–3.06 Å
O ×2 at 0.9701 0.1493 0.6175; neighbours 2 Ta at 2.00–2.26 Å, 4 Ca at 2.28–3.10 Å
O ×2 at 0.6739 0.1310 0.3838; neighbours 1 Ta at 1.90 Å, 4 Ca at 2.26–3.07 Å
O ×2 at 0.8256 0.5316 0.6352; neighbours 1 Ta at 1.89 Å, 3 Ca at 2.26–2.44 Å
Volume 170.6 Å³ per formula unit, formation energy -36.84 eV per formula unit

### LiMn2F7
Space group P2_1/c (No. 14), 40 atoms in the conventional cell
Cell: a = 7.981 Å, b = 7.820 Å, c = 10.713 Å, β = 129.57 °
Li ×4 at 0.2290 0.8806 0.8743; neighbours 4 F at 1.81–1.89 Å
Mn ×4 at 0.2515 0.2778 0.9715; neighbours 6 F at 1.79–2.12 Å
Mn ×4 at 0.3041 0.5932 0.7159; neighbours 6 F at 1.79–2.31 Å
F ×4 at 0.8035 0.9040 0.9123; neighbours 2 Mn at 1.82–2.11 Å
F ×4 at 0.6565 0.5599 0.8740; neighbours 2 Mn at 1.83–2.19 Å
F ×4 at 0.6908 0.1988 0.9299; neighbours 1 Mn at 1.79 Å, 1 Li at 1.87 Å
F ×4 at 0.4453 0.7755 0.8779; neighbours 1 Li at 1.89 Å, 2 Mn at 1.91–1.96 Å
F ×4 at 0.9496 0.2920 0.8382; neighbours 2 Mn at 1.86–2.31 Å, 1 Li at 1.89 Å
F ×4 at 0.2218 0.1098 0.8448; neighbours 1 Mn at 1.79 Å, 1 Li at 1.81 Å
F ×4 at 0.2680 0.4783 0.8466; neighbours 2 Mn at 1.83–2.12 Å
Volume 128.9 Å³ per formula unit, formation energy -27.51 eV per formula unit